Crystal structure (computed, ±3 kJ/mol per atom)

### Tl2V8O21
Space group C2 (No. 5), 62 atoms in the conventional cell
Cell: a = 15.008 Å, b = 3.601 Å, c = 14.871 Å, β = 90.11 °
Tl ×4 at 0.0221 0.4990 0.3156; neighbours 9 O at 2.81–2.98 Å
V ×4 at 0.3297 0.5056 0.4753; neighbours 5 O at 1.60–1.98 Å
V ×4 at 0.4075 0.5080 0.0744; neighbours 6 O at 1.62–2.19 Å
V ×4 at 0.1871 0.5156 0.0691; neighbours 6 O at 1.59–2.35 Å
V ×4 at 0.3057 0.4443 0.2673; neighbours 6 O at 1.60–2.61 Å
O ×4 at 0.0926 0.0056 0.4504; neighbours 1 V at 1.60 Å, 2 Tl at 2.88–2.91 Å
O ×4 at 0.1664 0.4915 0.7426; neighbours 2 V at 1.69–2.02 Å, 1 Tl at 2.96 Å
O ×4 at 0.3068 0.5140 0.9679; neighbours 4 V at 1.88–2.35 Å
O ×4 at 0.1081 0.5138 0.1400; neighbours 1 V at 1.59 Å, 1 Tl at 2.92 Å
O ×4 at 0.1179 0.5133 0.9499; neighbours 3 V at 1.86–2.05 Å
O ×4 at 0.2910 0.9527 0.6872; neighbours 1 V at 1.60 Å, 1 Tl at 2.81 Å
O ×4 at 0.2908 0.0051 0.4711; neighbours 3 V at 1.89–1.98 Å
O ×4 at 0.3834 0.5053 0.3718; neighbours 2 V at 1.74–1.95 Å, 2 Tl at 2.86–2.89 Å
O ×2 at 0.5000 0.5160 0.0000; neighbours 2 V at 1.78 Å
O ×4 at 0.2834 0.5122 0.1402; neighbours 3 V at 1.79–2.11 Å
O ×4 at 0.0482 0.0050 0.8265; neighbours 2 V at 1.62–2.61 Å, 2 Tl at 2.96–2.98 Å
Volume 401.9 Å³ per formula unit, formation energy −6653 kJ/mol


Crystal structures

Tl4V2O7
Space group P-3m1 (No. 164), 13 atoms in the conventional cell
Cell: a = 5.892 Å, c = 7.679 Å
Tl ×2 at 0.3333 0.6667 0.0816
Tl ×2 at 0.6667 0.3333 0.4146
V ×2 at 0.0000 0.0000 0.7347
O ×6 at 0.8424 0.1576 0.1958
O ×1 at 0.0000 0.0000 0.5000
Volume 230.9 Å³ per formula unit, formation energy -2144 kJ/mol

Tl5V3O10
Space group P4_12_12 (No. 92), 72 atoms in the conventional cell
Cell: a = 8.159 Å, c = 19.363 Å
Tl ×8 at 0.9730 0.5064 0.1324
Tl ×8 at 0.5062 0.5162 0.1058
Tl ×4 at 0.2439 0.2439 0.0000
V ×8 at 0.7328 0.7475 0.2713
V ×4 at 0.8124 0.8124 0.0000
O ×8 at 0.5801 0.8401 0.2283
O ×8 at 0.7150 0.7450 0.0699
O ×8 at 0.7089 0.7885 0.3565
O ×8 at 0.7285 0.5255 0.2570
O ×8 at 0.9174 0.8242 0.2475
Volume 322.2 Å³ per formula unit, formation energy -3072 kJ/mol